## Relaxed crystal structures (computed, machine-learned potential, ±0.03 eV/atom)

Sr2Ca6Mn8O21
Space group P1 (No. 1), 37 atoms in the conventional cell
Cell: a = 7.519 Å, b = 7.548 Å, c = 7.632 Å, α = 93.30 °, β = 90.22 °, γ = 90.40 °
Sr ×1 at 0.7579 0.7537 0.2480; neighbours 10 O at 2.48–3.13 Å
Sr ×1 at 0.7489 0.7372 0.7599; neighbours 9 O at 2.41–3.19 Å
Ca ×1 at 0.7218 0.2619 0.2703; neighbours 10 O at 2.42–3.09 Å
Ca ×1 at 0.2659 0.7471 0.2503; neighbours 10 O at 2.28–3.15 Å
Ca ×1 at 0.2611 0.2682 0.2696; neighbours 10 O at 2.36–3.05 Å
Ca ×1 at 0.7142 0.2545 0.7428; neighbours 10 O at 2.26–3.13 Å
Ca ×1 at 0.2700 0.7506 0.7503; neighbours 9 O at 2.31–3.13 Å
Ca ×1 at 0.2539 0.2588 0.7530; neighbours 10 O at 2.35–2.98 Å
Mn ×1 at 0.0026 0.0312 0.0127; neighbours 4 O at 1.82–1.89 Å
Mn ×1 at 0.9985 0.4744 0.9980; neighbours 5 O at 1.90–2.03 Å
Mn ×1 at 0.4977 0.9980 0.9983; neighbours 6 O at 1.89–1.98 Å
Mn ×1 at 0.4982 0.5021 0.0067; neighbours 6 O at 1.88–1.95 Å
Mn ×1 at 0.0082 0.0012 0.4887; neighbours 5 O at 1.91–2.03 Å
Mn ×1 at 0.0048 0.5068 0.5089; neighbours 6 O at 1.91–1.99 Å
Mn ×1 at 0.4966 0.0053 0.5007; neighbours 5 O at 1.89–1.96 Å
Mn ×1 at 0.4974 0.5005 0.5081; neighbours 5 O at 1.88–1.94 Å
O ×1 at 0.9749 0.2250 0.8851; neighbours 2 Mn at 1.82–2.03 Å, 2 Ca at 2.26–2.35 Å
O ×1 at 0.4687 0.7497 0.0078; neighbours 2 Mn at 1.88 Å, 2 Ca at 2.40–2.46 Å, 2 Sr at 2.84 Å
O ×1 at 0.5235 0.2492 0.0006; neighbours 2 Mn at 1.90 Å, 4 Ca at 2.44–2.85 Å
O ×1 at 0.9580 0.7550 0.5130; neighbours 2 Mn at 1.91 Å, 2 Sr at 2.47–2.52 Å, 2 Ca at 2.96–3.07 Å
O ×1 at 0.0547 0.2536 0.5075; neighbours 2 Mn at 1.93–1.95 Å, 4 Ca at 2.39–3.13 Å
O ×1 at 0.4603 0.2533 0.5077; neighbours 2 Mn at 1.88 Å, 4 Ca at 2.36–2.68 Å
O ×1 at 0.0412 0.9462 0.2279; neighbours 2 Mn at 1.82–2.03 Å, 2 Ca at 2.28–2.93 Å, 1 Sr at 2.58 Å
O ×1 at 0.9717 0.4664 0.2506; neighbours 2 Mn at 1.94–1.99 Å, 3 Ca at 2.43–3.05 Å, 1 Sr at 2.71 Å
O ×1 at 0.4714 0.0015 0.2497; neighbours 2 Mn at 1.92 Å, 3 Ca at 2.46–2.71 Å, 1 Sr at 2.86 Å
O ×1 at 0.5239 0.5155 0.2621; neighbours 2 Mn at 1.90–1.95 Å, 3 Ca at 2.44–2.71 Å, 1 Sr at 2.51 Å
O ×1 at 0.0375 0.5509 0.7639; neighbours 2 Mn at 1.93–1.97 Å, 2 Ca at 2.31–2.75 Å, 1 Sr at 2.60 Å
O ×1 at 0.5291 0.9756 0.7442; neighbours 2 Mn at 1.90–1.95 Å, 1 Sr at 2.46 Å, 3 Ca at 2.52–2.98 Å
O ×1 at 0.4739 0.5109 0.7555; neighbours 2 Mn at 1.89–1.93 Å, 3 Ca at 2.38–2.66 Å, 1 Sr at 2.67 Å
O ×1 at 0.7586 0.9728 0.0176; neighbours 2 Mn at 1.89–1.98 Å, 2 Sr at 2.48–2.57 Å, 2 Ca at 2.84–3.09 Å
O ×1 at 0.7520 0.5240 0.9829; neighbours 2 Mn at 1.90–1.92 Å, 2 Sr at 2.41–2.59 Å, 2 Ca at 2.67–3.05 Å
O ×1 at 0.2420 0.0114 0.9465; neighbours 2 Mn at 1.88–1.97 Å, 4 Ca at 2.41–3.15 Å
O ×1 at 0.2475 0.4731 0.0387; neighbours 2 Mn at 1.90–1.91 Å, 4 Ca at 2.41–3.13 Å
O ×1 at 0.7541 0.0371 0.4816; neighbours 2 Mn at 1.93–1.96 Å, 2 Ca at 2.42–2.53 Å, 2 Sr at 2.71–3.19 Å
O ×1 at 0.7518 0.4712 0.5332; neighbours 2 Mn at 1.93 Å, 2 Ca at 2.37–2.49 Å, 2 Sr at 2.57–3.13 Å
O ×1 at 0.2537 0.9501 0.5298; neighbours 2 Mn at 1.89–1.92 Å, 3 Ca at 2.33–2.81 Å
O ×1 at 0.2538 0.5561 0.4780; neighbours 2 Mn at 1.90–1.93 Å, 3 Ca at 2.32–2.62 Å
Volume 432.5 Å³ per formula unit, formation energy -2.533 eV/atom

Sr6CaMn4O13
Space group P2_1 (No. 4), 48 atoms in the conventional cell
Cell: a = 6.793 Å, b = 9.708 Å, c = 9.941 Å, β = 94.02 °
Sr ×2 at 0.8362 0.6406 0.9459; neighbours 9 O at 2.39–2.90 Å
Sr ×2 at 0.1617 0.3610 0.5515; neighbours 9 O at 2.41–2.82 Å
Sr ×2 at 0.6639 0.5143 0.5851; neighbours 9 O at 2.54–2.96 Å
Sr ×2 at 0.3334 0.4881 0.9133; neighbours 9 O at 2.51–3.06 Å
Sr ×2 at 0.0018 0.5002 0.2503; neighbours 8 O at 2.47–2.71 Å
Sr ×2 at 0.5073 0.6762 0.2140; neighbours 7 O at 2.39–2.73 Å
Ca ×2 at 0.4946 0.3213 0.2911; neighbours 7 O at 2.32–2.58 Å
Mn ×2 at 0.2736 0.6760 0.4730; neighbours 5 O at 1.86–2.12 Å, 1 Mn at 2.50 Å
Mn ×2 at 0.7267 0.3216 0.0333; neighbours 5 O at 1.85–2.16 Å, 1 Mn at 2.51 Å
Mn ×2 at 0.0730 0.6691 0.6746; neighbours 5 O at 1.86–2.06 Å, 1 Mn at 2.50 Å
Mn ×2 at 0.9231 0.3342 0.8286; neighbours 5 O at 1.84–2.06 Å, 1 Mn at 2.51 Å
O ×2 at 0.3526 0.5232 0.3760; neighbours 1 Mn at 1.87 Å, 1 Ca at 2.37 Å, 4 Sr at 2.48–2.86 Å
O ×2 at 0.6500 0.4664 0.1379; neighbours 1 Mn at 1.85 Å, 1 Ca at 2.38 Å, 4 Sr at 2.40–3.00 Å
O ×2 at 0.0058 0.6086 0.4777; neighbours 2 Mn at 1.94–2.06 Å, 4 Sr at 2.49–2.78 Å
O ×2 at 0.9932 0.3924 0.0248; neighbours 2 Mn at 1.94–2.06 Å, 4 Sr at 2.47–2.79 Å
O ×2 at 0.3407 0.5974 0.6703; neighbours 2 Mn at 1.95–2.12 Å, 1 Ca at 2.46 Å, 3 Sr at 2.54–2.82 Å
O ×2 at 0.6587 0.4085 0.8356; neighbours 2 Mn at 1.94–2.16 Å, 4 Sr at 2.51–2.75 Å
O ×2 at 0.1761 0.6703 0.0813; neighbours 2 Mn at 1.97–2.00 Å, 4 Sr at 2.53–2.70 Å
O ×2 at 0.8220 0.3305 0.4159; neighbours 2 Mn at 1.97–2.00 Å, 1 Ca at 2.47 Å, 3 Sr at 2.61–2.72 Å
O ×2 at 0.8309 0.7491 0.7049; neighbours 1 Mn at 1.86 Å, 1 Ca at 2.32 Å, 4 Sr at 2.62–2.78 Å
O ×2 at 0.1598 0.2526 0.7946; neighbours 1 Mn at 1.84 Å, 5 Sr at 2.39–2.80 Å
O ×2 at 0.5084 0.7697 0.4542; neighbours 1 Mn at 1.86 Å, 4 Sr at 2.41–2.96 Å, 1 Ca at 2.58 Å
O ×2 at 0.4933 0.2276 0.0558; neighbours 1 Mn at 1.86 Å, 4 Sr at 2.39–3.06 Å, 1 Ca at 2.51 Å
O ×2 at 0.9995 0.5014 0.7510; neighbours 2 Mn at 1.88 Å, 4 Sr at 2.67–2.72 Å
Volume 327.0 Å³ per formula unit, formation energy -2.750 eV/atom